Q2N in R-3m (No. 166): Q = Ca, Sr and Ba (computed, ±0.05 eV/atom)

| compound | a (Å) | c (Å) | volume per formula unit (Å³) | Q–N distance (Å) | energy of formation (eV/atom) |
| --- | --- | --- | --- | --- | --- |
| Ca2N | 3.611 | 19.076 | 71.8 | 2.43 | -0.778 |
| Sr2N | 3.835 | 20.758 | 88.1 | 2.60 | -0.609 |
| Ba2N | 4.000 | 22.467 | 103.8 | 2.75 | -0.507 |


Reactions of Si3N4 with nitrides of the lanthanides (±13 kcal/mol)

- La: reaction 5 LaN + Si3N4 = La5Si3N9, energy per formula unit of product -53 kcal/mol
- Ce: reaction 5 CeN + Si3N4 = Ce5Si3N9, energy per formula unit of product -22 kcal/mol
- Pr: reaction 5 PrN + Si3N4 = Pr5Si3N9, energy per formula unit of product -29 kcal/mol


Relaxed crystal structures (±1.2 kcal/mol per atom)

YN
Space group F-43m (No. 216), 8 atoms in the conventional cell
Cell: a = 5.255 Å
Y ×4 at 0.5000 0.5000 0.5000; neighbours 4 N at 2.28 Å
N ×4 at 0.2500 0.7500 0.7500; neighbours 4 Y at 2.28 Å
Volume 36.3 Å³ per formula unit, formation energy -72 kcal/mol
Same arrangement of atoms: SiGe, CaSe, MnAs, AlBi

YbN2
Space group P4_2/mnm (No. 136), 6 atoms in the conventional cell
Cell: a = 4.005 Å, c = 4.576 Å
Yb ×2 at 0.5000 0.5000 0.0000; neighbours 10 N at 2.18–2.91 Å
N ×4 at 0.8845 0.8845 0.0000; neighbours 1 N at 1.31 Å, 5 Yb at 2.18–2.91 Å
Volume 36.7 Å³ per formula unit, formation energy -39 kcal/mol

Yb3N2
Space group R-3c (No. 167), 30 atoms in the conventional cell
Cell: a = 5.818 Å, c = 16.978 Å
Yb ×18 at 0.3333 0.9890 0.9167; neighbours 4 N at 2.37–2.41 Å
N ×12 at 0.0000 0.0000 0.8394; neighbours 6 Yb at 2.37–2.41 Å
Volume 83.0 Å³ per formula unit, formation energy -116 kcal/mol
Same arrangement of atoms: Cr3N2, Pu3O2, Th3O2, Al2O3

ZnN
Space group F-43m (No. 216), 8 atoms in the conventional cell
Cell: a = 4.580 Å
Zn ×4 at 0.0000 0.0000 0.5000; neighbours 4 N at 1.98 Å
N ×4 at 0.7500 0.2500 0.2500; neighbours 4 Zn at 1.98 Å
Volume 24.0 Å³ per formula unit, formation energy 33 kcal/mol
Same arrangement of atoms: GaGe, RuN, CuS, TlP

ZnN6
Space group P2_1/c (No. 14), 84 atoms in the conventional cell
Cell: a = 16.144 Å, b = 12.143 Å, c = 5.910 Å, β = 92.89 °
Zn ×4 at 0.0949 0.8172 0.7470; neighbours 4 N at 1.98–2.03 Å
Zn ×4 at 0.5786 0.1882 0.2645; neighbours 4 N at 1.97–2.02 Å
Zn ×4 at 0.2554 0.4660 0.2143; neighbours 4 N at 1.99–2.09 Å
N ×4 at 0.6219 0.6788 0.6530; neighbours 1 N at 1.14 Å
N ×4 at 0.1005 0.3256 0.3722; neighbours 1 N at 1.14 Å
N ×4 at 0.0633 0.4527 0.8460; neighbours 1 N at 1.14 Å
N ×4 at 0.5702 0.5394 0.1582; neighbours 1 N at 1.14 Å
N ×4 at 0.1413 0.5416 0.1413; neighbours 1 N at 1.22 Å, 2 Zn at 1.98–2.08 Å
N ×4 at 0.6353 0.4515 0.8577; neighbours 1 N at 1.23 Å, 2 Zn at 1.99–2.09 Å
N ×4 at 0.1005 0.4965 0.9881; neighbours 2 N at 1.14–1.22 Å
N ×4 at 0.6010 0.4965 0.0135; neighbours 2 N at 1.14–1.23 Å
N ×4 at 0.5576 0.7009 0.5798; neighbours 2 N at 1.14–1.22 Å
N ×4 at 0.0357 0.3064 0.4270; neighbours 2 N at 1.14–1.22 Å
N ×4 at 0.2498 0.4198 0.7295; neighbours 2 N at 1.17 Å
N ×4 at 0.2503 0.3819 0.9128; neighbours 1 N at 1.18 Å, 1 Zn at 2.05 Å
N ×4 at 0.1954 0.7266 0.8515; neighbours 1 N at 1.16 Å, 1 Zn at 2.03 Å
N ×4 at 0.6715 0.3004 0.2765; neighbours 1 N at 1.17 Å, 1 Zn at 2.02 Å
N ×4 at 0.2617 0.7158 0.7857; neighbours 2 N at 1.16 Å
N ×4 at 0.0346 0.7175 0.5226; neighbours 1 N at 1.22 Å, 2 Zn at 1.98–2.01 Å
N ×4 at 0.5114 0.2708 0.4896; neighbours 1 N at 1.22 Å, 2 Zn at 1.97–2.02 Å
N ×4 at 0.2490 0.0419 0.0487; neighbours 1 N at 1.17 Å, 1 Zn at 1.99 Å
Volume 96.4 Å³ per formula unit, formation energy 96 kcal/mol

Zn3N2
Space group P6_3/mmc (No. 194), 10 atoms in the conventional cell
Cell: a = 3.378 Å, c = 11.868 Å
Zn ×4 at 0.3333 0.6667 0.0790; neighbours 4 N at 2.03–2.16 Å
Zn ×2 at 0.0000 0.0000 0.2500; neighbours 3 N at 1.95 Å
N ×2 at 0.3333 0.6667 0.2500; neighbours 5 Zn at 1.95–2.03 Å
N ×2 at 0.0000 0.0000 0.0000; neighbours 6 Zn at 2.16 Å
Volume 58.6 Å³ per formula unit, formation energy -4 kcal/mol
Same arrangement of atoms: Be3N2


Reactions of Hf3N4 with nitrides of the alkaline earth metals (±0.14 eV)

element  reaction                  reaction energy per formula unit formed (eV)
Mg       Mg3N2 + Hf3N4 ⟶ 3 MgHfN2  -0.84
Ca       Ca3N2 + Hf3N4 ⟶ 3 CaHfN2  -1.36
Sr       Sr3N2 + Hf3N4 ⟶ 3 SrHfN2  -1.00


Relaxed crystal structures (±0.03 eV per atom)

### N2
Space group P2_13 (No. 198), 8 atoms in the conventional cell
Cell: a = 5.549 Å
N ×4 at 0.5581 0.5581 0.5581; neighbours 1 N at 1.10 Å
N ×4 at 0.4439 0.4439 0.4439; neighbours 1 N at 1.10 Å
Volume 42.7 Å³ per formula unit, formation energy -0.09 eV per formula unit

---

### LiAgF4
Space group I4/mcm (No. 140), 24 atoms in the conventional cell
Cell: a = 5.268 Å, c = 9.972 Å
Li ×4 at 0.0000 0.0000 0.2500; neighbours 8 F at 2.25 Å
Ag ×4 at 0.5000 0.0000 0.5000; neighbours 4 F at 1.90 Å
F ×16 at 0.6834 0.8166 0.1330; neighbours 1 Ag at 1.90 Å, 2 Li at 2.25 Å
Volume 69.2 Å³ per formula unit, formation energy -10.20 eV per formula unit


Reactions of BN with nitrides of the lanthanides (±13 kJ/mol)

element: La, Ce, Pr, Nd, Sm, Eu, Gd
reaction: LaN + BN -> LaBN2, CeN + BN -> CeBN2, PrN + BN -> PrBN2, NdN + BN -> NdBN2, SmN + BN -> SmBN2, EuN + BN -> EuBN2, GdN + BN -> GdBN2
reaction energy per formula unit formed (kJ/mol): -34, -8, -14, -11, -3, -2, 5